# Relaxed crystal structure (computed, machine-learned potential, ±1.2 kcal/mol per atom)

RbAu
Space group Pm-3m (No. 221), 2 atoms in the conventional cell
Cell: a = 4.068 Å
Rb ×1 at 0.0000 0.0000 0.0000; neighbours 8 Au at 3.52 Å, 6 Rb at 4.07 Å
Au ×1 at 0.5000 0.5000 0.5000; neighbours 8 Rb at 3.52 Å
Volume 67.3 Å³ per formula unit, formation energy -5 kcal/mol
Same arrangement of atoms: EuPb, ErHg, HoP, ScNi